Polymorphs of Ni3S2 (computed, ±0.8 kcal/mol)

A) R32, 67.0 Å³ per formula unit, relative energy 0.0 kcal/mol
   Ni: 4 S at 2.25–2.28 Å
   S: 6 Ni at 2.25–2.28 Å
B) R3m, 69.4 Å³ per formula unit, relative energy 22.4 kcal/mol
   Ni: 3 S at 2.28 Å
   Ni: 4 S at 2.16–2.31 Å
   Ni: 4 S at 2.17–2.64 Å
   S: 7 Ni at 2.28–2.64 Å
   S: 4 Ni at 2.16 Å
C) C2, 66.5 Å³ per formula unit, relative energy 12.0 kcal/mol
   Ni: 4 S at 2.24–2.33 Å
   Ni: 4 S at 2.24 Å
   S: 6 Ni at 2.24–2.33 Å
D) Cmcm, 61.3 Å³ per formula unit, relative energy 11.7 kcal/mol
   Ni: 5 S at 2.25–2.38 Å
   Ni: 5 S at 2.30–2.48 Å
   S: 8 Ni at 2.38–2.48 Å
   S: 7 Ni at 2.25–2.32 Å

Polymorphs of Ni3Se4 (±7 meV/atom)

a) Fd-3m, 122.6 Å³ per formula unit, energy above the lowest 0 meV/atom; a = 9.935 Å; origin choice 2
   Ni (0.375, 0.375, 0.375): 4 Se at 2.30 Å
   Ni (0.250, 0.250, 0.000): 6 Se at 2.40 Å
   Se (0.259, 0.259, 0.759): 4 Ni at 2.30–2.40 Å
b) C2/m, 115.8 Å³ per formula unit, energy above the lowest 9 meV/atom; a = 11.968 Å, b = 3.621 Å, c = 6.160 Å, β = 119.8 °
   Ni (0.000, 0.000, 0.000): 6 Se at 2.44–2.48 Å
   Ni (0.739, 0.000, 0.719): 6 Se at 2.39–2.50 Å
   Se (0.883, 0.000, 0.544): 4 Ni at 2.39–2.44 Å
   Se (0.865, 0.500, 0.023): 5 Ni at 2.46–2.50 Å

Polymorphs of Ni4B3

a) C2/c, 58.9 Å³ per formula unit, relative energy 10 meV/atom; a = 6.375 Å, b = 4.868 Å, c = 7.778 Å, β = 102.5 °
   Ni (0.795, 0.430, 0.712): 5 B at 2.04–2.15 Å, 10 Ni at 2.50–3.06 Å
   Ni (0.955, 0.248, 0.013): 6 B at 2.07–2.39 Å, 10 Ni at 2.50–3.06 Å
   B (0.267, 0.580, 0.559): 2 B at 1.86–1.88 Å, 7 Ni at 2.04–2.14 Å
   B (0.000, 0.925, 0.250): 2 B at 1.86 Å, 8 Ni at 2.09–2.39 Å
b) Pnma, 58.3 Å³ per formula unit, relative energy 0 meV/atom; a = 11.922 Å, b = 2.987 Å, c = 6.549 Å
   Ni (0.649, 0.250, 0.007): 6 B at 2.11–2.40 Å, 11 Ni at 2.45–2.99 Å
   Ni (0.800, 0.750, 0.120): 4 B at 2.03–2.10 Å, 10 Ni at 2.45–2.99 Å
   Ni (0.050, 0.750, 0.752): 7 B at 2.06–2.34 Å, 10 Ni at 2.48–2.99 Å
   Ni (0.124, 0.750, 0.170): 6 B at 2.12–2.20 Å, 11 Ni at 2.51–2.99 Å
   B (0.743, 0.750, 0.816): 9 Ni at 2.04–2.40 Å
   B (0.976, 0.250, 0.562): 2 B at 1.79 Å, 7 Ni at 2.08–2.14 Å
   B (0.961, 0.750, 0.022): 2 B at 1.78 Å, 7 Ni at 2.03–2.20 Å